## Crystal structures (computed, from a machine-learned potential, ±1.5 kcal/mol per atom)

CeSiSn2
Space group P4/nmm (No. 129), 8 atoms in the conventional cell, origin choice 2
Cell: a = 4.254 Å, c = 10.970 Å
Ce ×2 at 0.2500 0.2500 0.7465; neighbours 4 Si at 3.02 Å, 9 Sn at 3.28–3.78 Å, 4 Ce at 4.25 Å
Si ×2 at 0.2500 0.2500 0.2797; neighbours 1 Sn at 2.57 Å, 4 Ce at 3.02 Å
Sn ×2 at 0.2500 0.7500 0.5000; neighbours 4 Sn at 3.01 Å, 4 Ce at 3.44 Å
Sn ×2 at 0.2500 0.2500 0.0454; neighbours 1 Si at 2.57 Å, 4 Sn at 3.17 Å, 5 Ce at 3.28–3.78 Å
Volume 99.3 Å³ per formula unit, formation energy -39 kcal/mol

CeThSi4
Space group I-4m2 (No. 119), 12 atoms in the conventional cell
Cell: a = 4.119 Å, c = 14.240 Å
Ce ×2 at 0.0000 0.5000 0.2500; neighbours 12 Si at 3.14 Å, 4 Th at 4.11 Å, 4 Ce at 4.12 Å
Th ×2 at 0.0000 0.0000 0.5000; neighbours 12 Si at 3.14 Å, 4 Ce at 4.11 Å, 4 Th at 4.12 Å
Si ×4 at 0.5000 0.0000 0.1661; neighbours 3 Si at 2.37–2.39 Å, 2 Th at 3.14 Å, 4 Ce at 3.15 Å
Si ×4 at 0.0000 0.0000 0.0832; neighbours 3 Si at 2.37 Å, 2 Ce at 3.14 Å, 4 Th at 3.14 Å
Volume 120.8 Å³ per formula unit, formation energy -92 kcal/mol

CeUSi4
Space group I-4m2 (No. 119), 12 atoms in the conventional cell
Cell: a = 4.011 Å, c = 14.186 Å
Ce ×2 at 0.0000 0.5000 0.2500; neighbours 12 Si at 3.08–3.12 Å, 4 Ce at 4.01 Å, 4 U at 4.07 Å
U ×2 at 0.0000 0.0000 0.5000; neighbours 12 Si at 3.06–3.08 Å, 4 U at 4.01 Å, 4 Ce at 4.07 Å
Si ×4 at 0.5000 0.0000 0.1650; neighbours 3 Si at 2.33–2.41 Å, 4 Ce at 3.08 Å, 2 U at 3.08 Å
Si ×4 at 0.0000 0.0000 0.0811; neighbours 3 Si at 2.30–2.33 Å, 4 U at 3.06 Å, 2 Ce at 3.12 Å
Volume 114.1 Å³ per formula unit, formation energy -77 kcal/mol

Ce2YSi2
Space group P4/mbm (No. 127), 10 atoms in the conventional cell
Cell: a = 7.555 Å, c = 4.385 Å
Ce ×4 at 0.1770 0.6770 0.5000; neighbours 6 Si at 3.12–3.15 Å, 4 Y at 3.54 Å, 7 Ce at 3.78–4.38 Å
Y ×2 at 0.5000 0.5000 0.0000; neighbours 4 Si at 3.03 Å, 8 Ce at 3.54 Å, 2 Y at 4.38 Å
Si ×4 at 0.6152 0.1152 0.0000; neighbours 1 Si at 2.46 Å, 2 Y at 3.03 Å, 6 Ce at 3.12–3.15 Å
Volume 125.1 Å³ per formula unit, formation energy -88 kcal/mol

CeZnSi
Space group P-6m2 (No. 187), 3 atoms in the conventional cell
Cell: a = 4.172 Å, c = 4.264 Å
Ce ×1 at 0.6667 0.3333 0.0000; neighbours 6 Si at 3.22 Å, 6 Zn at 3.22 Å, 8 Ce at 4.17–4.26 Å
Zn ×1 at 0.0000 0.0000 0.5000; neighbours 3 Si at 2.41 Å, 6 Ce at 3.22 Å
Si ×1 at 0.3333 0.6667 0.5000; neighbours 3 Zn at 2.41 Å, 6 Ce at 3.22 Å
Volume 64.3 Å³ per formula unit, formation energy -46 kcal/mol

Ce3Sm
Space group I4/mmm (No. 139), 8 atoms in the conventional cell
Cell: a = 5.061 Å, c = 10.141 Å
Ce ×4 at 0.0000 0.5000 0.2500; neighbours 14 Ce at 3.58–5.07 Å, 4 Sm at 3.58 Å
Ce ×2 at 0.0000 0.0000 0.5000; neighbours 4 Sm at 3.58 Å, 12 Ce at 3.58–5.06 Å
Sm ×2 at 0.5000 0.5000 0.5000; neighbours 12 Ce at 3.58 Å
Volume 129.9 Å³ per formula unit, formation energy 3 kcal/mol